## Relaxed crystal structures (computed, ±1.5 kcal/mol per atom)

Na3NdTi2Nb2O12
Space group P1 (No. 1), 20 atoms in the conventional cell
Cell: a = 5.434 Å, b = 5.484 Å, c = 7.719 Å, α = 90.01 °, β = 90.05 °, γ = 90.48 °
Na ×1 at 0.4902 0.4950 0.7483; neighbours 9 O at 2.30–2.99 Å
Na ×1 at 0.0007 0.9985 0.7511; neighbours 10 O at 2.36–3.03 Å
Na ×1 at 0.4889 0.5372 0.2504; neighbours 9 O at 2.40–3.01 Å
Nd ×1 at 0.0041 0.0398 0.2507; neighbours 12 O at 2.37–3.28 Å
Ti ×1 at 0.4994 0.0186 0.0075; neighbours 6 O at 1.83–2.11 Å
Ti ×1 at 0.9837 0.5169 0.4984; neighbours 6 O at 1.80–2.16 Å
Nb ×1 at 0.4966 0.0127 0.5117; neighbours 6 O at 1.88–2.09 Å
Nb ×1 at 0.9885 0.5157 0.9864; neighbours 6 O at 1.84–2.17 Å
O ×1 at 0.4432 0.0192 0.7522; neighbours 1 Nb at 1.88 Å, 1 Ti at 1.99 Å, 4 Na at 2.41–3.03 Å
O ×1 at 0.0678 0.4910 0.7475; neighbours 1 Nb at 1.90 Å, 1 Ti at 1.98 Å, 3 Na at 2.30–2.81 Å
O ×1 at 0.5741 0.9686 0.2478; neighbours 1 Ti at 1.92 Å, 1 Nb at 2.09 Å, 2 Nd at 2.37–3.13 Å, 1 Na at 2.41 Å
O ×1 at 0.9363 0.4842 0.2513; neighbours 1 Ti at 1.93 Å, 1 Nb at 2.07 Å, 2 Na at 2.45–3.01 Å, 2 Nd at 2.47–3.07 Å
O ×1 at 0.8006 0.1930 0.9834; neighbours 1 Ti at 1.90 Å, 1 Nb at 2.04 Å, 2 Na at 2.36–2.99 Å, 1 Nd at 2.49 Å
O ×1 at 0.7166 0.7025 0.5336; neighbours 1 Ti at 1.80 Å, 1 Nb at 2.09 Å, 3 Na at 2.35–2.79 Å, 1 Nd at 3.25 Å
O ×1 at 0.2105 0.7825 0.4635; neighbours 1 Ti at 1.92 Å, 1 Nb at 2.03 Å, 1 Nd at 2.44 Å, 2 Na at 2.62–2.77 Å
O ×1 at 0.2869 0.2685 0.0471; neighbours 1 Ti at 1.83 Å, 1 Nb at 2.17 Å, 2 Na at 2.41–2.84 Å, 1 Nd at 2.53 Å
O ×1 at 0.2111 0.7848 0.0363; neighbours 1 Nb at 1.94 Å, 1 Ti at 2.03 Å, 1 Nd at 2.45 Å, 2 Na at 2.62–2.75 Å
O ×1 at 0.2858 0.2708 0.4524; neighbours 1 Nb at 1.88 Å, 1 Ti at 2.16 Å, 2 Na at 2.40–2.82 Å, 1 Nd at 2.52 Å
O ×1 at 0.8031 0.1956 0.5176; neighbours 1 Nb at 1.94 Å, 1 Ti at 2.02 Å, 2 Na at 2.36–2.97 Å, 1 Nd at 2.49 Å
O ×1 at 0.7118 0.7047 0.9628; neighbours 1 Nb at 1.84 Å, 1 Ti at 2.11 Å, 3 Na at 2.34–2.77 Å, 1 Nd at 3.28 Å
Volume 230.0 Å³ per formula unit, formation energy −1392 kcal/mol

TbTh3
Space group Pm-3m (No. 221), 4 atoms in the conventional cell
Cell: a = 5.033 Å
Tb ×1 at 0.5000 0.5000 0.5000; neighbours 12 Th at 3.56 Å
Th ×3 at 0.5000 0.0000 0.0000; neighbours 14 Th at 3.56–5.03 Å, 4 Tb at 3.56 Å
Volume 127.5 Å³ per formula unit, formation energy 1 kcal/mol
Same arrangement of atoms: Pa3Hg, LiLa3, LiW3, Nd3Al

Nb2Ni21B6
Space group Fm-3m (No. 225), 116 atoms in the conventional cell
Cell: a = 10.475 Å
Nb ×8 at 0.7500 0.7500 0.2500; neighbours 16 Ni at 2.43–2.87 Å
Ni ×48 at 0.0000 0.1703 0.1703; neighbours 2 B at 2.05 Å, 10 Ni at 2.36–2.61 Å, 2 Nb at 2.87 Å
Ni ×32 at 0.8842 0.8842 0.3842; neighbours 3 B at 2.11 Å, 9 Ni at 2.43–2.61 Å, 1 Nb at 2.43 Å
Ni ×4 at 0.0000 0.0000 0.0000; neighbours 12 Ni at 2.52 Å
B ×24 at 0.7674 0.0000 0.5000; neighbours 8 Ni at 2.05–2.11 Å
Volume 287.3 Å³ per formula unit, formation energy −208 kcal/mol
Same arrangement of atoms: Ni21B6Sb2, Nb2Co21B6, Ni21Al2B6, Sc2Ni21B6

Na3Y2Ti2P5SO24
Space group P1 (No. 1), 111 atoms in the conventional cell
Cell: a = 8.741 Å, b = 8.766 Å, c = 22.100 Å, α = 89.79 °, β = 89.98 °, γ = 60.33 °
Na: neighbours 6 to 8 O at 2.25–3.04 Å
Y: neighbours 6 to 7 O at 2.13–2.74 Å
Ti: neighbours 6 O at 1.82–2.13 Å
P: neighbours 4 O at 1.50–1.57 Å
S: neighbours 4 O at 1.46 Å
O: neighbours 0 to 1 S at 1.46 Å, 0 to 1 Ti at 1.82–2.13 Å, 0 to 1 P at 1.50–1.57 Å, 0 to 2 Na at 2.25–3.04 Å, 0 to 2 Y at 2.13–2.74 Å
Volume 490.4 Å³ per formula unit, formation energy −2415 kcal/mol